Polymorphs of SrMg6Si (calculated, machine-learned potential, ±5 kJ/mol)

A) Amm2, 198.7 Å³ per formula unit, relative energy 30.4 kJ/mol
   Sr: 2 Si at 3.22 Å, 14 Mg at 3.31–4.08 Å, 2 Sr at 4.86 Å
   Mg: 1 Si at 2.85 Å, 8 Mg at 2.93–3.43 Å, 2 Sr at 3.58–3.85 Å
   Mg: 2 Si at 2.90 Å, 6 Mg at 2.98–3.35 Å, 2 Sr at 3.32 Å
   Mg: 8 Mg at 3.15–3.43 Å, 4 Sr at 4.08 Å
   Mg: 8 Mg at 3.04–3.23 Å, 2 Sr at 3.31 Å
   Si: 6 Mg at 2.85–2.90 Å, 2 Sr at 3.22 Å
B) Pm, 201.5 Å³ per formula unit, relative energy 0.0 kJ/mol
   Sr: 2 Si at 3.12 Å, 12 Mg at 3.36–4.06 Å, 2 Sr at 4.13 Å
   Mg: 8 Mg at 3.05–3.28 Å, 2 Sr at 3.76 Å
   Mg: 1 Si at 2.73 Å, 8 Mg at 3.03–3.28 Å, 2 Sr at 3.68 Å
   Mg: 6 Mg at 3.21–3.25 Å, 4 Sr at 3.94–4.06 Å
   Mg: 2 Si at 2.74 Å, 9 Mg at 3.13–3.29 Å, 1 Sr at 3.62 Å
   Mg: 2 Si at 2.74 Å, 8 Mg at 3.13–3.25 Å, 1 Sr at 3.55 Å
   Mg: 7 Mg at 3.03–3.29 Å, 2 Sr at 3.36 Å
   Si: 5 Mg at 2.73 Å, 2 Sr at 3.12 Å


Polymorphs of SrMg6SiO8 (±2 kcal/mol)

a) P1, 176.2 Å³ per formula unit, relative energy 0.0 kcal/mol; a = 4.187 Å, b = 4.190 Å, c = 10.142 Å, α = 90.0 °, β = 82.1 °, γ = 89.4 °
   Sr: 6 O at 2.31–3.19 Å
   Mg: 5 to 6 O at 1.95–2.48 Å
   Si: 3 O at 1.66–1.88 Å
   O: 0 to 1 Si at 1.66–1.88 Å, 1 to 6 Mg at 1.95–2.48 Å, 0 to 2 Sr at 2.31–3.19 Å

b) Pm, 176.4 Å³ per formula unit, relative energy 62.4 kcal/mol; a = 4.584 Å, b = 8.353 Å, c = 4.609 Å, β = 91.6 °
   Sr: 6 O at 2.28–2.33 Å
   Mg: 4 to 6 O at 2.05–2.49 Å
   Si: 4 O at 1.71–1.89 Å
   O: 0 to 1 Si at 1.71–1.89 Å, 3 to 6 Mg at 2.05–2.49 Å, 0 to 2 Sr at 2.28–2.33 Å


Polymorphs of SrMg6Sn (±5 kJ/mol)

1) Pm, 206.3 Å³ per formula unit, energy above the lowest 3.7 kJ/mol
   Sr: 2 Sn at 3.17–3.33 Å, 11 Mg at 3.37–3.69 Å
   Mg: 1 Sn at 3.13 Å, 6 Mg at 3.15–3.31 Å, 2 Sr at 3.37–3.44 Å
   Mg: 8 Mg at 3.06–3.31 Å, 2 Sn at 3.35–3.47 Å, 1 Sr at 3.69 Å
   Mg: 2 Sn at 2.93 Å, 6 Mg at 3.14–3.44 Å, 2 Sr at 3.37 Å
   Mg: 6 Mg at 3.14–3.37 Å, 2 Sn at 3.40 Å, 2 Sr at 3.49 Å
   Mg: 6 Mg at 3.20–3.44 Å, 2 Sn at 3.36 Å, 2 Sr at 3.60 Å
   Mg: 8 Mg at 3.06–3.26 Å, 2 Sr at 3.40 Å
   Sn: 9 Mg at 2.93–3.47 Å, 2 Sr at 3.17–3.33 Å

2) Pm, 205.5 Å³ per formula unit, energy above the lowest 0.0 kJ/mol
   Sr: 11 Mg at 3.27–3.61 Å, 2 Sn at 3.34 Å
   Mg: 8 Mg at 3.13–3.41 Å, 1 Sn at 3.14 Å, 2 Sr at 3.54 Å
   Mg: 7 Mg at 2.96–3.44 Å, 1 Sn at 3.09 Å, 2 Sr at 3.43 Å
   Mg: 7 Mg at 3.15–3.44 Å, 1 Sn at 3.19 Å, 2 Sr at 3.61 Å
   Mg: 2 Sn at 2.97 Å, 7 Mg at 3.03–3.51 Å, 1 Sr at 3.59 Å
   Mg: 4 Mg at 3.03–3.21 Å, 2 Sn at 3.32 Å, 2 Sr at 3.37–3.43 Å
   Mg: 9 Mg at 2.96–3.51 Å, 2 Sr at 3.27–3.50 Å
   Sn: 7 Mg at 2.97–3.32 Å, 2 Sr at 3.34 Å


Polymorphs of SrMg6TiO8 (±2 kcal/mol)

1) P4/mmm, 170.4 Å³ per formula unit, relative energy 0.0 kcal/mol
   Sr: 6 O at 2.22–2.37 Å
   Mg: 6 O at 1.96–2.28 Å
   Ti: 6 O at 2.22 Å
   O: 2 to 6 Mg at 1.96–2.28 Å, 0 to 2 Ti at 2.22 Å, 0 to 2 Sr at 2.22–2.37 Å

2) P4/mmm, 171.7 Å³ per formula unit, relative energy 13.0 kcal/mol
   Sr: 6 O at 2.22–2.33 Å
   Mg: 6 O at 2.11–2.26 Å
   Ti: 6 O at 2.05–2.22 Å
   O: 0 to 2 Ti at 2.05–2.22 Å, 4 to 6 Mg at 2.11–2.26 Å, 0 to 2 Sr at 2.22–2.33 Å